Relaxed crystal structure (computed, from a machine-learned potential, ±0.03 eV/atom)

### CaFeSeO
Space group Pnma (No. 62), 16 atoms in the conventional cell
Cell: a = 5.912 Å, b = 3.876 Å, c = 13.195 Å
Ca ×4 at 0.2478 0.7500 0.9182
Fe ×4 at 0.1180 0.7500 0.2050
Se ×4 at 0.2429 0.7500 0.5939
O ×4 at 0.2984 0.7500 0.3248
Volume 75.6 Å³ per formula unit, formation energy -1.865 eV/atom